Crystal structures (calculated, from a machine-learned potential, ±1.2 kcal/mol per atom)

### MgBiTiO5
Space group Pc (No. 7), 32 atoms in the conventional cell
Cell: a = 5.257 Å, b = 10.696 Å, c = 8.208 Å, β = 110.20 °
Mg ×2 at 0.4641 0.8374 0.8316
Mg ×2 at 0.5423 0.6523 0.1727
Ti ×2 at 0.8467 0.1338 0.0388
Ti ×2 at 0.1218 0.3757 0.9476
Bi ×2 at 0.9705 0.6539 0.8518
Bi ×2 at 0.0564 0.8613 0.1692
O ×2 at 0.1724 0.6809 0.6751
O ×2 at 0.7053 0.7858 0.6925
O ×2 at 0.8163 0.5224 0.2948
O ×2 at 0.2539 0.2087 0.4966
O ×2 at 0.2704 0.4616 0.5119
O ×2 at 0.3168 0.3087 0.8331
O ×2 at 0.7633 0.2832 0.5122
O ×2 at 0.8369 0.2412 0.8567
O ×2 at 0.6848 0.0146 0.4709
O ×2 at 0.1779 0.9278 0.6444
Volume 108.3 Å³ per formula unit, formation energy -429 kcal/mol

### TiTaWC3
Space group P3m1 (No. 156), 6 atoms in the conventional cell
Cell: a = 3.093 Å, c = 7.565 Å
Ta ×1 at 0.6667 0.3333 0.1674
Ti ×1 at 0.3333 0.6667 0.5035
W ×1 at 0.0000 0.0000 0.8303
C ×1 at 0.6667 0.3333 0.6658
C ×1 at 0.3333 0.6667 0.9963
C ×1 at 0.0000 0.0000 0.3367
Volume 62.7 Å³ per formula unit, formation energy -73 kcal/mol

### Li4Nb3TeO12
Space group P1 (No. 1), 20 atoms in the conventional cell
Cell: a = 5.121 Å, b = 5.473 Å, c = 7.505 Å, α = 84.69 °, β = 89.93 °, γ = 89.90 °
Li ×1 at 0.4994 0.0054 0.7479
Li ×1 at 0.5009 0.9998 0.2519
Li ×1 at 0.9976 0.4930 0.7454
Li ×1 at 0.0011 0.5039 0.2565
Nb ×1 at 0.4995 0.4270 0.9748
Nb ×1 at 0.4988 0.4455 0.4723
Nb ×1 at 0.0021 0.9464 0.4642
Te ×1 at 0.0032 0.9268 0.9642
O ×1 at 0.1926 0.2239 0.8820
O ×1 at 0.3207 0.0941 0.5126
O ×1 at 0.3708 0.4007 0.2081
O ×1 at 0.6929 0.7203 0.3853
O ×1 at 0.1766 0.5926 0.5127
O ×1 at 0.1337 0.8977 0.2082
O ×1 at 0.8247 0.5844 0.0172
O ×1 at 0.3150 0.7248 0.8853
O ×1 at 0.8659 0.8994 0.7029
O ×1 at 0.6722 0.0891 0.0156
O ×1 at 0.6272 0.3990 0.7060
O ×1 at 0.8051 0.2215 0.3846
Volume 209.4 Å³ per formula unit, formation energy -1117 kcal/mol

---

Crystal structures (±0.05 eV/atom)

PbC2N2S2
Space group C2/c (No. 15), 28 atoms in the conventional cell
Cell: a = 9.589 Å, b = 6.494 Å, c = 8.151 Å, β = 92.69 °
Pb ×4 at 0.5000 0.6085 0.2500; neighbours 4 N at 2.67–2.74 Å, 4 S at 2.98–3.10 Å
C ×8 at 0.6188 0.8676 0.8985; neighbours 1 N at 1.18 Å, 1 S at 1.64 Å
S ×8 at 0.7083 0.0613 0.8290; neighbours 1 C at 1.64 Å, 2 Pb at 2.98–3.10 Å
N ×8 at 0.5562 0.2745 0.4466; neighbours 1 C at 1.18 Å, 2 Pb at 2.67–2.74 Å
Volume 126.8 Å³ per formula unit, formation energy 0.153 eV/atom

SrP2N4
Space group P6_3 (No. 173), 168 atoms in the conventional cell
Cell: a = 17.055 Å, c = 8.080 Å
Sr ×6 at 0.1538 0.8217 0.8208; neighbours 9 N at 2.55–3.45 Å
Sr ×2 at 0.3333 0.6667 0.7959; neighbours 12 N at 2.68–3.16 Å
Sr ×6 at 0.4778 0.9967 0.3294; neighbours 11 N at 2.51–3.39 Å
Sr ×2 at 0.0000 0.0000 0.8530; neighbours 12 N at 2.66–3.22 Å
Sr ×2 at 0.6667 0.3333 0.7955; neighbours 12 N at 2.65–3.26 Å
Sr ×6 at 0.1940 0.8612 0.3195; neighbours 11 N at 2.54–3.32 Å
P ×6 at 0.3298 0.9999 0.6261; neighbours 4 N at 1.56–1.64 Å
P ×6 at 0.8426 0.8339 0.6346; neighbours 4 N at 1.62 Å
P ×6 at 0.4950 0.6615 0.6306; neighbours 4 N at 1.62–1.64 Å
P ×6 at 0.6636 0.9996 0.5128; neighbours 4 N at 1.57–1.64 Å
P ×6 at 0.8344 0.4911 0.5119; neighbours 4 N at 1.62–1.64 Å
P ×6 at 0.8271 0.3278 0.0124; neighbours 4 N at 1.62–1.65 Å
P ×6 at 0.4961 0.1726 0.6312; neighbours 4 N at 1.62–1.64 Å
P ×6 at 0.9913 0.1612 0.0158; neighbours 4 N at 1.62–1.65 Å
N ×6 at 0.3329 0.9992 0.8192; neighbours 2 P at 1.56 Å, 3 Sr at 3.04–3.32 Å
N ×6 at 0.2901 0.4825 0.3234; neighbours 2 P at 1.63 Å, 2 Sr at 2.57–2.85 Å
N ×6 at 0.9330 0.3736 0.0740; neighbours 2 P at 1.64 Å, 2 Sr at 2.62–2.92 Å
N ×6 at 0.9285 0.5718 0.0461; neighbours 2 P at 1.63 Å, 3 Sr at 2.51–3.35 Å
N ×6 at 0.4046 0.3020 0.5774; neighbours 2 P at 1.63 Å, 3 Sr at 2.54–3.31 Å
N ×6 at 0.9017 0.0990 0.5215; neighbours 2 P at 1.62 Å, 3 Sr at 2.58–3.22 Å
N ×6 at 0.8168 0.9563 0.3251; neighbours 2 P at 1.62 Å, 2 Sr at 2.56–2.84 Å
N ×6 at 0.7025 0.6022 0.5494; neighbours 2 P at 1.64 Å, 3 Sr at 2.55–3.25 Å
N ×6 at 0.5276 0.7686 0.6317; neighbours 2 P at 1.62 Å, 3 Sr at 2.58–3.30 Å
N ×6 at 0.5659 0.1342 0.6223; neighbours 2 P at 1.62 Å, 3 Sr at 2.58–3.26 Å
N ×6 at 0.5399 0.2680 0.5327; neighbours 2 P at 1.62 Å, 2 Sr at 2.68–2.83 Å
N ×6 at 0.7742 0.0357 0.0685; neighbours 2 P at 1.63 Å, 3 Sr at 2.55–3.45 Å
N ×6 at 0.3760 0.8497 0.8199; neighbours 2 P at 1.62 Å, 2 Sr at 2.56–2.84 Å
N ×6 at 0.0317 0.7635 0.5951; neighbours 2 P at 1.64 Å, 3 Sr at 2.57–3.28 Å
N ×6 at 0.2054 0.5976 0.5250; neighbours 2 P at 1.62 Å, 3 Sr at 2.65–3.39 Å
N ×6 at 0.9404 0.0673 0.1191; neighbours 2 P at 1.62 Å, 3 Sr at 2.66–3.44 Å
Volume 84.8 Å³ per formula unit, formation energy -0.978 eV/atom

Co2Lu2O7
Space group Fd-3m (No. 227), 88 atoms in the conventional cell, origin choice 2
Cell: a = 9.696 Å
Lu ×16 at 0.7500 0.7500 0.0000; neighbours 8 O at 2.10–2.38 Å
Co ×16 at 0.5000 0.0000 0.0000; neighbours 6 O at 1.88 Å
O ×48 at 0.8299 0.1250 0.1250; neighbours 2 Co at 1.88 Å, 2 Lu at 2.38 Å
O ×8 at 0.1250 0.1250 0.1250; neighbours 4 Lu at 2.10 Å
Volume 113.9 Å³ per formula unit, formation energy -2.357 eV/atom
Same arrangement of atoms: Nd2Tc2O7, Ho2Zr2O7, Dy2Sn2O7, Lu2Ge2O7

MgNi2Bi2O6
Space group R3 (No. 146), 33 atoms in the conventional cell
Cell: a = 5.745 Å, c = 15.222 Å
Mg ×3 at 0.0000 0.0000 0.0823; neighbours 3 O at 1.92 Å
Ni ×3 at 0.6667 0.3333 0.2399; neighbours 3 O at 1.87 Å
Ni ×3 at 0.3333 0.6667 0.1730; neighbours 6 O at 2.08–2.10 Å
Bi ×3 at 0.6667 0.3333 0.0355; neighbours 6 O at 2.27–2.46 Å
Bi ×3 at 0.0000 0.0000 0.3141; neighbours 6 O at 2.20–2.56 Å
O ×9 at 0.0945 0.7234 0.0825; neighbours 1 Mg at 1.92 Å, 1 Ni at 2.08 Å, 2 Bi at 2.20–2.46 Å
O ×9 at 0.4105 0.9745 0.2628; neighbours 2 Ni at 1.87–2.10 Å, 2 Bi at 2.27–2.56 Å
Volume 145.0 Å³ per formula unit, formation energy -1.287 eV/atom